# Crystal structures of Sm2Te3 (computed, machine-learned potential, ±7 meV/atom)

1) Pnma, 153.9 Å³ per formula unit, relative energy 0 meV/atom
   Sm: 7 Te at 3.12–3.19 Å, 8 Sm at 4.28–4.94 Å
   Sm: 8 Te at 3.18–3.68 Å, 6 Sm at 4.28–4.65 Å
   Te: 5 Sm at 3.12–3.23 Å
   Te: 5 Sm at 3.12–3.18 Å
   Te: 5 Sm at 3.12–3.68 Å
2) I-42d, 151.9 Å³ per formula unit, relative energy 22 meV/atom
   Sm: 8 Te at 3.12–3.33 Å, 8 Sm at 4.30–4.46 Å
   Sm: 8 Te at 3.12–3.37 Å, 6 Sm at 4.28–4.41 Å
   Sm: 8 Te at 3.10–3.39 Å, 7 Sm at 4.28–4.46 Å
   Te: 5 Sm at 3.10–3.34 Å
   Te: 6 Sm at 3.13–3.39 Å
   Te: 5 Sm at 3.11–3.31 Å

# Crystal structures of SmTe (±1.3 kJ/mol)

a) Pm-3m, 62.5 Å³ per formula unit, relative energy 43.2 kJ/mol
   Sm: 8 Te at 3.44 Å, 6 Sm at 3.97 Å
   Te: 8 Sm at 3.44 Å
b) Fm-3m, 70.1 Å³ per formula unit, relative energy 0.0 kJ/mol
   Sm: 6 Te at 3.27 Å, 12 Sm at 4.63 Å
   Te: 6 Sm at 3.27 Å